Crystal structures (computed, machine-learned potential, ±1.2 kcal/mol per atom)

Mg4ZrN4
Space group P-1 (No. 2), 18 atoms in the conventional cell
Cell: a = 5.587 Å, b = 5.627 Å, c = 8.373 Å, α = 70.47 °, β = 81.17 °, γ = 67.40 °
Mg ×2 at 0.2825 0.1657 0.2175; neighbours 4 N at 2.03–2.13 Å
Mg ×2 at 0.2436 0.7636 0.9997; neighbours 4 N at 2.09–2.24 Å
Mg ×2 at 0.2599 0.9466 0.5719; neighbours 5 N at 2.10–2.41 Å
Mg ×2 at 0.7437 0.4949 0.5811; neighbours 5 N at 2.12–2.61 Å
Zr ×2 at 0.2687 0.3912 0.7826; neighbours 4 N at 2.04–2.11 Å
N ×2 at 0.0040 0.6988 0.6008; neighbours 1 Zr at 2.11 Å, 5 Mg at 2.13–2.29 Å
N ×2 at 0.1531 0.1614 0.0053; neighbours 3 Mg at 2.03–2.11 Å, 1 Zr at 2.06 Å
N ×2 at 0.5044 0.5857 0.8044; neighbours 1 Zr at 2.07 Å, 5 Mg at 2.11–2.41 Å
N ×2 at 0.5207 0.8158 0.3827; neighbours 1 Zr at 2.04 Å, 5 Mg at 2.07–2.61 Å
Volume 114.4 Å³ per formula unit, formation energy -218 kcal/mol

---

NaMg3
Space group Fm-3m (No. 225), 16 atoms in the conventional cell
Cell: a = 7.333 Å
Na ×4 at 0.5000 0.5000 0.0000; neighbours 14 Mg at 3.18–3.67 Å
Mg ×4 at 0.5000 0.0000 0.0000; neighbours 8 Mg at 3.18 Å, 6 Na at 3.67 Å
Mg ×8 at 0.2500 0.7500 0.2500; neighbours 4 Na at 3.18 Å, 4 Mg at 3.18 Å
Volume 98.6 Å³ per formula unit, formation energy 8 kcal/mol
Same arrangement of atoms: Mg3Pu, KIn3, Li3Tl, Mg3Sm

---

NaMg3
Space group Pm-3m (No. 221), 4 atoms in the conventional cell
Cell: a = 4.653 Å
Na ×1 at 0.0000 0.0000 0.0000; neighbours 12 Mg at 3.29 Å
Mg ×3 at 0.5000 0.5000 0.0000; neighbours 8 Mg at 3.29 Å, 4 Na at 3.29 Å
Volume 100.8 Å³ per formula unit, formation energy 9 kcal/mol
Same arrangement of atoms: Ni3Si, Pd3Au, Sc3In, Sr3Sn

---

NaMg3
Space group P6_3/mmc (No. 194), 8 atoms in the conventional cell
Cell: a = 6.630 Å, c = 5.274 Å
Na ×2 at 0.3333 0.6667 0.7500; neighbours 12 Mg at 3.28–3.32 Å
Mg ×6 at 0.3255 0.1628 0.7500; neighbours 8 Mg at 3.23–3.39 Å, 4 Na at 3.28–3.32 Å
Volume 100.4 Å³ per formula unit, formation energy 8 kcal/mol
Same arrangement of atoms: Tl3Sn, La3Eu, Sm3Y, RhZn3

---

NaMg149
Space group P-6m2 (No. 187), 150 atoms in the conventional cell
Cell: a = 15.902 Å, c = 15.579 Å
Na ×1 at 0.0000 0.0000 0.0000; neighbours 12 Mg at 3.22 Å
Mg ×3 at 0.7997 0.2003 0.0000; neighbours 12 Mg at 3.17 Å
Mg ×3 at 0.6001 0.2001 0.0000; neighbours 12 Mg at 3.17 Å
Mg ×6 at 0.0007 0.2031 0.0000; neighbours 11 Mg at 3.14–3.24 Å, 1 Na at 3.22 Å
Mg ×6 at 0.4005 0.4005 0.0000; neighbours 12 Mg at 3.14–3.19 Å
Mg ×3 at 0.2005 0.4010 0.0000; neighbours 12 Mg at 3.16–3.19 Å
Mg ×3 at 0.3999 0.6001 0.0000; neighbours 12 Mg at 3.17–3.19 Å
Mg ×6 at 0.2656 0.1328 0.1661; neighbours 12 Mg at 3.17–3.19 Å
Mg ×2 at 0.6667 0.3333 0.1667; neighbours 12 Mg at 3.18 Å
Mg ×12 at 0.6668 0.1332 0.1667; neighbours 12 Mg at 3.18 Å
Mg ×6 at 0.4666 0.5334 0.1670; neighbours 12 Mg at 3.17–3.19 Å
Mg ×6 at 0.2668 0.5337 0.1669; neighbours 12 Mg at 3.17 Å
Mg ×12 at 0.2673 0.3343 0.1671; neighbours 12 Mg at 3.17–3.19 Å
Mg ×6 at 0.0676 0.1352 0.1687; neighbours 11 Mg at 3.16–3.23 Å, 1 Na at 3.22 Å
Mg ×6 at 0.4000 0.2000 0.3332; neighbours 12 Mg at 3.18–3.19 Å
Mg ×6 at 0.6000 0.2001 0.3333; neighbours 12 Mg at 3.18 Å
Mg ×2 at 0.0000 0.0000 0.3334; neighbours 12 Mg at 3.17–3.19 Å
Mg ×12 at 0.5999 0.0001 0.3335; neighbours 12 Mg at 3.17 Å
Mg ×6 at 0.4000 0.6000 0.3335; neighbours 12 Mg at 3.18 Å
Mg ×6 at 0.2001 0.4001 0.3335; neighbours 12 Mg at 3.18 Å
Mg ×12 at 0.7996 0.0001 0.3338; neighbours 12 Mg at 3.16–3.19 Å
Mg ×3 at 0.0667 0.1334 0.5000; neighbours 12 Mg at 3.18 Å
Mg ×3 at 0.8666 0.1334 0.5000; neighbours 12 Mg at 3.17 Å
Mg ×6 at 0.4668 0.1335 0.5000; neighbours 12 Mg at 3.18 Å
Mg ×1 at 0.6667 0.3333 0.5000; neighbours 12 Mg at 3.18 Å
Mg ×6 at 0.0668 0.3335 0.5000; neighbours 12 Mg at 3.17 Å
Mg ×3 at 0.4667 0.5333 0.5000; neighbours 12 Mg at 3.18 Å
Mg ×3 at 0.2667 0.5334 0.5000; neighbours 12 Mg at 3.18 Å
Volume 3411.9 Å³ per formula unit, formation energy 9 kcal/mol
Same arrangement of atoms: Mg149Pm, Mg149Tb, Mg149Sb, Mg149Ag

---

Na2MgNb2O6
Space group Amm2 (No. 38), 22 atoms in the conventional cell
Cell: a = 4.068 Å, b = 8.159 Å, c = 8.102 Å
Na ×2 at 0.0000 0.0000 0.9090; neighbours 8 O at 2.48–2.87 Å
Na ×2 at 0.0000 0.0000 0.5767; neighbours 4 O at 2.39–2.51 Å
Mg ×2 at 0.0000 0.5000 0.7443; neighbours 4 O at 1.98–2.04 Å
Nb ×4 at 0.5000 0.2435 0.7462; neighbours 6 O at 1.99–2.10 Å
O ×4 at 0.5000 0.2327 0.9963; neighbours 2 Nb at 2.03 Å, 2 Na at 2.87 Å
O ×2 at 0.5000 0.0000 0.7318; neighbours 2 Nb at 1.99 Å, 4 Na at 2.39–2.49 Å
O ×2 at 0.5000 0.5000 0.7640; neighbours 2 Mg at 2.04 Å, 2 Nb at 2.10 Å
O ×4 at 0.0000 0.7424 0.7458; neighbours 1 Mg at 1.98 Å, 2 Nb at 2.04 Å, 2 Na at 2.48–2.51 Å
Volume 134.5 Å³ per formula unit, formation energy -591 kcal/mol

* * *

Crystal structures (±3 kJ/mol per atom)

### Na12Mg5NbP9O36
Space group P3c1 (No. 158), 126 atoms in the conventional cell
Cell: a = 8.904 Å, c = 21.343 Å
Na ×6 at 0.9684 0.6662 0.2509; neighbours 8 O at 2.45–3.02 Å
Na ×6 at 0.6294 0.0017 0.5878; neighbours 7 O at 2.37–3.03 Å
Na ×6 at 0.3184 0.3415 0.8991; neighbours 6 O at 2.26–2.65 Å
Na ×2 at 0.3333 0.6667 0.4973; neighbours 6 O at 2.40 Å
Na ×2 at 0.0000 0.0000 0.8275; neighbours 6 O at 2.31–2.54 Å
Na ×2 at 0.6667 0.3333 0.1693; neighbours 6 O at 2.35–2.44 Å
Mg ×2 at 0.3333 0.6667 0.3481; neighbours 6 O at 1.97–2.16 Å
Mg ×2 at 0.3333 0.6667 0.6486; neighbours 6 O at 2.00–2.21 Å
Mg ×2 at 0.0000 0.0000 0.6894; neighbours 6 O at 2.02–2.08 Å
Mg ×2 at 0.6667 0.3333 0.0200; neighbours 6 O at 2.03–2.11 Å
Mg ×2 at 0.6667 0.3333 0.3133; neighbours 6 O at 2.08 Å
Nb ×2 at 0.0000 0.0000 0.9829; neighbours 6 O at 1.91–2.02 Å
P ×6 at 0.6293 0.6637 0.2481; neighbours 4 O at 1.52–1.54 Å
P ×6 at 0.2988 0.0016 0.5874; neighbours 4 O at 1.50–1.61 Å
P ×6 at 0.9637 0.3327 0.9193; neighbours 4 O at 1.51–1.60 Å
O ×6 at 0.5331 0.6730 0.3058; neighbours 1 P at 1.52 Å, 1 Mg at 1.97 Å, 2 Na at 2.26–3.01 Å
O ×6 at 0.1224 0.6520 0.6883; neighbours 1 P at 1.53 Å, 1 Mg at 2.00 Å, 2 Na at 2.37–3.02 Å
O ×6 at 0.2042 0.0099 0.6442; neighbours 1 P at 1.50 Å, 1 Mg at 2.02 Å, 2 Na at 2.52–3.03 Å
O ×6 at 0.8181 0.0038 0.0288; neighbours 1 P at 1.61 Å, 1 Nb at 1.91 Å
O ×6 at 0.8757 0.3401 0.9789; neighbours 1 P at 1.51 Å, 1 Mg at 2.03 Å, 1 Na at 2.53 Å
O ×6 at 0.4478 0.2971 0.3621; neighbours 1 P at 1.52 Å, 1 Mg at 2.09 Å, 2 Na at 2.59–2.61 Å
O ×6 at 0.3486 0.4920 0.4144; neighbours 1 P at 1.52 Å, 1 Mg at 2.16 Å, 3 Na at 2.40–2.53 Å
O ×6 at 0.3051 0.8354 0.5793; neighbours 1 P at 1.52 Å, 1 Mg at 2.21 Å, 3 Na at 2.40–2.51 Å
O ×6 at 0.0158 0.8267 0.7504; neighbours 1 P at 1.54 Å, 1 Mg at 2.08 Å, 3 Na at 2.31–2.49 Å
O ×6 at 0.9945 0.1707 0.9222; neighbours 1 P at 1.60 Å, 1 Nb at 2.02 Å, 3 Na at 2.54–2.65 Å
O ×6 at 0.6842 0.1616 0.0838; neighbours 1 P at 1.52 Å, 1 Mg at 2.11 Å, 3 Na at 2.41–2.47 Å
O ×6 at 0.6480 0.5014 0.2505; neighbours 1 P at 1.54 Å, 1 Mg at 2.08 Å, 3 Na at 2.35–2.47 Å
Volume 732.7 Å³ per formula unit, formation energy -16551 kJ/mol

### Na15Mg7Nb5P18O72
Space group P1 (No. 1), 117 atoms in the conventional cell
Cell: a = 8.747 Å, b = 8.769 Å, c = 21.639 Å, α = 89.57 °, β = 89.86 °, γ = 60.13 °
Na: neighbours 6 to 9 O at 2.29–3.01 Å
Mg: neighbours 6 O at 1.94–2.18 Å
Nb: neighbours 6 O at 1.87–2.06 Å
P: neighbours 4 O at 1.47–1.62 Å
O: neighbours 1 P at 1.47–1.62 Å, 0 to 1 Mg at 1.94–2.18 Å, 0 to 3 Na at 2.29–3.01 Å, 0 to 1 Nb at 1.87–2.06 Å
Volume 1439.4 Å³ per formula unit, formation energy -30499 kJ/mol